## Crystal structures (calculated, from a machine-learned potential, ±0.05 eV per atom)

### Cs3W2Cl9
Space group P6_3/mmc (No. 194), 28 atoms in the conventional cell
Cell: a = 7.341 Å, c = 16.886 Å
Cs ×4 at 0.6667 0.3333 0.5753; neighbours 12 Cl at 3.53–3.69 Å
Cs ×2 at 0.0000 0.0000 0.7500; neighbours 12 Cl at 3.42–3.67 Å
W ×4 at 0.6667 0.3333 0.1786; neighbours 6 Cl at 2.40–2.49 Å, 1 W at 2.41 Å
Cl ×6 at 0.4950 0.9900 0.2500; neighbours 2 W at 2.49 Å, 4 Cs at 3.60–3.67 Å
Cl ×12 at 0.8223 0.1777 0.0977; neighbours 1 W at 2.40 Å, 4 Cs at 3.42–3.69 Å
Volume 394.0 Å³ per formula unit, formation energy -22.64 eV per formula unit

### CeNiP
Space group P6_3/mmc (No. 194), 12 atoms in the conventional cell
Cell: a = 3.978 Å, c = 15.981 Å
Ce ×2 at 0.0000 0.0000 0.0000; neighbours 6 P at 3.04 Å, 6 Ni at 3.05 Å, 8 Ce at 3.98–4.00 Å
Ce ×2 at 0.0000 0.0000 0.7500; neighbours 6 Ni at 3.04 Å, 6 P at 3.04 Å, 8 Ce at 3.98–4.00 Å
Ni ×4 at 0.6667 0.3333 0.8747; neighbours 3 P at 2.30 Å, 6 Ce at 3.04 Å
P ×4 at 0.6667 0.3333 0.3750; neighbours 3 Ni at 2.30 Å, 6 Ce at 3.04 Å
Volume 54.8 Å³ per formula unit, formation energy -3.93 eV per formula unit

### Li3Mn4B4O12
Space group P1 (No. 1), 23 atoms in the conventional cell
Cell: a = 5.183 Å, b = 6.068 Å, c = 7.668 Å, α = 79.28 °, β = 87.47 °, γ = 88.24 °
Li ×1 at 0.5795 0.8711 0.8152; neighbours 4 O at 1.89–2.03 Å
Li ×1 at 0.9270 0.6338 0.6869; neighbours 4 O at 1.92–2.00 Å
Li ×1 at 0.4099 0.1395 0.2047; neighbours 4 O at 1.86–1.97 Å
Mn ×1 at 0.4198 0.4177 0.8291; neighbours 5 O at 2.06–2.27 Å
Mn ×1 at 0.0874 0.0920 0.6640; neighbours 5 O at 2.05–2.30 Å
Mn ×1 at 0.9116 0.9339 0.3126; neighbours 5 O at 1.89–2.07 Å
Mn ×1 at 0.5822 0.5712 0.1883; neighbours 5 O at 2.04–2.23 Å
B ×1 at 0.4226 0.7647 0.4955; neighbours 3 O at 1.36–1.40 Å
B ×1 at 0.9216 0.2598 0.9935; neighbours 3 O at 1.37–1.39 Å
B ×1 at 0.0819 0.7551 0.0047; neighbours 3 O at 1.37–1.41 Å
B ×1 at 0.5771 0.2161 0.5057; neighbours 3 O at 1.34–1.40 Å
O ×1 at 0.3390 0.6988 0.9834; neighbours 1 B at 1.38 Å, 1 Li at 1.94 Å, 2 Mn at 2.08–2.27 Å
O ×1 at 0.9359 0.8387 0.8622; neighbours 1 B at 1.37 Å, 2 Li at 1.90–2.00 Å, 1 Mn at 2.09 Å
O ×1 at 0.0253 0.3470 0.8253; neighbours 1 B at 1.39 Å, 1 Li at 1.93 Å, 2 Mn at 2.10–2.16 Å
O ×1 at 0.1600 0.8017 0.5120; neighbours 1 B at 1.38 Å, 1 Li at 1.93 Å, 2 Mn at 2.07–2.30 Å
O ×1 at 0.5682 0.6666 0.6339; neighbours 1 B at 1.36 Å, 2 Li at 1.92–2.03 Å, 1 Mn at 2.06 Å
O ×1 at 0.5440 0.8486 0.3314; neighbours 1 B at 1.40 Å, 1 Li at 1.97 Å, 2 Mn at 1.98–2.17 Å
O ×1 at 0.4831 0.1526 0.6799; neighbours 1 B at 1.39 Å, 1 Li at 1.89 Å, 2 Mn at 2.11–2.15 Å
O ×1 at 0.4251 0.3299 0.3807; neighbours 1 B at 1.34 Å, 1 Li at 1.94 Å, 1 Mn at 2.04 Å
O ×1 at 0.8289 0.1471 0.4646; neighbours 1 B at 1.40 Å, 2 Mn at 1.92–2.05 Å
O ×1 at 0.9597 0.7067 0.1744; neighbours 1 B at 1.41 Å, 2 Mn at 1.89–2.14 Å
O ×1 at 0.0798 0.1415 0.1181; neighbours 1 B at 1.37 Å, 1 Li at 1.86 Å, 1 Mn at 1.96 Å
O ×1 at 0.6643 0.2974 0.0342; neighbours 1 B at 1.38 Å, 1 Li at 1.96 Å, 2 Mn at 2.07–2.23 Å
Volume 236.7 Å³ per formula unit, formation energy -55.98 eV per formula unit

### CoSi
Space group Pm-3m (No. 221), 2 atoms in the conventional cell
Cell: a = 2.774 Å
Co ×1 at 0.5000 0.5000 0.5000; neighbours 8 Si at 2.40 Å, 6 Co at 2.77 Å
Si ×1 at 0.0000 0.0000 0.0000; neighbours 8 Co at 2.40 Å
Volume 21.3 Å³ per formula unit, formation energy -0.66 eV per formula unit

---

## Crystal structure (±0.05 eV/atom)

### Mn5Al8
Space group R3m (No. 160), 78 atoms in the conventional cell
Cell: a = 12.634 Å, c = 7.756 Å
Mn ×3 at 0.6667 0.3333 0.1808; neighbours 9 Mn at 2.35–2.65 Å, 3 Al at 2.55 Å
Mn ×9 at 0.9276 0.8553 0.0717; neighbours 7 Mn at 2.35–3.42 Å, 6 Al at 2.45–2.63 Å
Mn ×9 at 0.4484 0.8968 0.5634; neighbours 7 Al at 2.51–2.65 Å, 6 Mn at 2.55–3.42 Å
Mn ×9 at 0.5507 0.1015 0.0799; neighbours 8 Al at 2.53–2.80 Å, 4 Mn at 2.65–2.78 Å
Al ×3 at 0.6667 0.3333 0.6453; neighbours 3 Mn at 2.45 Å, 9 Al at 2.64–2.69 Å
Al ×9 at 0.7856 0.5713 0.5717; neighbours 4 Mn at 2.55–2.65 Å, 7 Al at 2.56–2.99 Å
Al ×9 at 0.7395 0.4791 0.9247; neighbours 4 Mn at 2.53–2.55 Å, 8 Al at 2.65–2.92 Å
Al ×9 at 0.5489 0.0977 0.7189; neighbours 3 Mn at 2.51–2.80 Å, 8 Al at 2.56–2.89 Å
Al ×18 at 0.7176 0.0453 0.9987; neighbours 5 Mn at 2.55–2.68 Å, 6 Al at 2.65–3.00 Å
Volume 178.7 Å³ per formula unit, formation energy -0.154 eV/atom